## Crystal structures (calculated, machine-learned potential, ±0.05 eV per atom)

RbCoH24C14N8
Space group I4/m (No. 87), 96 atoms in the conventional cell
Cell: a = 8.690 Å, c = 12.223 Å
Rb ×2 at 0.0000 0.0000 0.5000; neighbours 6 N at 3.04–3.15 Å
Co ×2 at 0.5000 0.5000 0.5000; neighbours 6 C at 1.90 Å
H ×16 at 0.1279 0.7034 0.2680; neighbours 1 C at 1.09 Å
H ×16 at 0.9923 0.6660 0.3744; neighbours 1 C at 1.09 Å
H ×16 at 0.1661 0.5573 0.3675; neighbours 1 C at 1.08 Å
C ×4 at 0.5000 0.5000 0.3444; neighbours 1 N at 1.17 Å, 1 Co at 1.90 Å
C ×8 at 0.3716 0.6769 0.5000; neighbours 1 N at 1.17 Å, 1 Co at 1.90 Å
C ×16 at 0.0779 0.6156 0.3204; neighbours 3 H at 1.08 Å, 1 N at 1.49 Å
N ×4 at 0.0000 0.0000 0.7489; neighbours 1 C at 1.17 Å, 1 Rb at 3.04 Å
N ×8 at 0.2903 0.7838 0.5000; neighbours 1 C at 1.17 Å, 1 Rb at 3.15 Å
N ×4 at 0.0000 0.5000 0.2500; neighbours 4 C at 1.49 Å
Volume 461.5 Å³ per formula unit, formation energy -4.21 eV per formula unit
Same arrangement of atoms: KMnH24C14N8

Na2Co7H16C16O32
Space group P-1 (No. 2), 73 atoms in the conventional cell
Cell: a = 8.152 Å, b = 8.293 Å, c = 12.431 Å, α = 89.84 °, β = 84.06 °, γ = 79.11 °
Na ×2 at 0.2727 0.7727 0.0889; neighbours 6 O at 2.34–2.46 Å
Co ×1 at 0.0000 0.0000 0.5000; neighbours 6 O at 2.05–2.10 Å
Co ×2 at 0.6151 0.7240 0.2363; neighbours 6 O at 2.05–2.12 Å
Co ×2 at 0.9305 0.9656 0.2563; neighbours 6 O at 2.05–2.13 Å
Co ×2 at 0.7685 0.3564 0.1579; neighbours 6 O at 2.04–2.11 Å
H ×2 at 0.7341 0.7816 0.5367; neighbours 1 C at 1.10 Å
H ×2 at 0.0950 0.4835 0.1723; neighbours 1 C at 1.09 Å
H ×2 at 0.3570 0.9139 0.4082; neighbours 1 C at 1.10 Å
H ×2 at 0.1943 0.1230 0.0014; neighbours 1 C at 1.09 Å
H ×2 at 0.7645 0.4212 0.3860; neighbours 1 C at 1.10 Å
H ×2 at 0.6181 0.6536 0.9164; neighbours 1 C at 1.10 Å
H ×2 at 0.4925 0.0302 0.1313; neighbours 1 C at 1.09 Å
H ×2 at 0.3442 0.5334 0.3492; neighbours 1 C at 1.10 Å
C ×2 at 0.7388 0.8046 0.4495; neighbours 1 H at 1.10 Å, 2 O at 1.24–1.27 Å
C ×2 at 0.9989 0.5916 0.1966; neighbours 1 H at 1.09 Å, 2 O at 1.25–1.26 Å
C ×2 at 0.2885 0.9126 0.3371; neighbours 1 H at 1.10 Å, 2 O at 1.25–1.27 Å
C ×2 at 0.0857 0.1374 0.0626; neighbours 1 H at 1.09 Å, 2 O at 1.25 Å
C ×2 at 0.8259 0.2917 0.3838; neighbours 1 H at 1.10 Å, 2 O at 1.24–1.28 Å
C ×2 at 0.6349 0.6157 0.9998; neighbours 1 H at 1.10 Å, 2 O at 1.25 Å
C ×2 at 0.6176 0.0499 0.1446; neighbours 1 H at 1.09 Å, 2 O at 1.24–1.27 Å
C ×2 at 0.4300 0.4380 0.2985; neighbours 1 H at 1.10 Å, 2 O at 1.22–1.30 Å
O ×2 at 0.6477 0.7376 0.3970; neighbours 1 C at 1.24 Å, 1 Co at 2.05 Å
O ×2 at 0.8366 0.8989 0.4119; neighbours 1 C at 1.27 Å, 2 Co at 2.10–2.12 Å
O ×2 at 0.8487 0.5696 0.2063; neighbours 1 C at 1.26 Å, 2 Co at 2.08–2.11 Å
O ×2 at 0.0450 0.7236 0.2124; neighbours 1 C at 1.25 Å, 1 Co at 2.10 Å, 1 Na at 2.38 Å
O ×2 at 0.1344 0.9791 0.3480; neighbours 1 C at 1.27 Å, 2 Co at 2.07–2.13 Å
O ×2 at 0.3660 0.8461 0.2521; neighbours 1 C at 1.25 Å, 1 Co at 2.08 Å, 1 Na at 2.36 Å
O ×2 at 0.0671 0.0115 0.1159; neighbours 1 C at 1.26 Å, 1 Co at 2.05 Å, 1 Na at 2.34 Å
O ×2 at 0.9953 0.2770 0.0711; neighbours 1 C at 1.25 Å, 1 Co at 2.04 Å
O ×2 at 0.8740 0.2309 0.4692; neighbours 1 C at 1.24 Å, 1 Co at 2.05 Å
O ×2 at 0.8411 0.2175 0.2926; neighbours 1 C at 1.28 Å, 2 Co at 2.10 Å
O ×2 at 0.5819 0.7242 0.0723; neighbours 1 C at 1.26 Å, 1 Co at 2.08 Å, 1 Na at 2.46 Å
O ×2 at 0.7022 0.4692 0.0133; neighbours 1 C at 1.25 Å, 1 Co at 2.10 Å, 1 Na at 2.34 Å
O ×2 at 0.6711 0.1654 0.0981; neighbours 1 C at 1.24 Å, 1 Co at 2.07 Å, 1 Na at 2.40 Å
O ×2 at 0.6995 0.9475 0.2050; neighbours 1 C at 1.27 Å, 2 Co at 2.08–2.12 Å
O ×2 at 0.5556 0.4896 0.2457; neighbours 1 C at 1.30 Å, 2 Co at 2.08 Å
O ×2 at 0.4032 0.2981 0.2948; neighbours 1 C at 1.22 Å
Volume 820.7 Å³ per formula unit, formation energy -82.05 eV per formula unit

* * *

## Crystal structures (±5 kJ/mol per atom)

Na2CoH4C4O8
Space group C2/c (No. 15), 76 atoms in the conventional cell
Cell: a = 15.381 Å, b = 8.836 Å, c = 6.666 Å, β = 106.41 °
Na ×8 at 0.1022 0.5942 0.6819; neighbours 7 O at 2.38–2.60 Å
Co ×4 at 0.2500 0.7500 0.5000; neighbours 6 O at 2.08 Å
H ×8 at 0.4295 0.6548 0.8722; neighbours 1 C at 1.10 Å
H ×8 at 0.3567 0.4560 0.5815; neighbours 1 C at 1.10 Å
C ×8 at 0.3100 0.4447 0.6784; neighbours 1 H at 1.10 Å, 2 O at 1.25 Å
C ×8 at 0.4175 0.7778 0.8575; neighbours 1 H at 1.10 Å, 2 O at 1.24–1.27 Å
O ×8 at 0.3762 0.8277 0.6778; neighbours 1 C at 1.27 Å, 1 Co at 2.08 Å, 2 Na at 2.52–2.60 Å
O ×8 at 0.2552 0.5507 0.6730; neighbours 1 C at 1.25 Å, 1 Co at 2.09 Å, 1 Na at 2.40 Å
O ×8 at 0.3181 0.3272 0.7877; neighbours 1 C at 1.25 Å, 1 Co at 2.10 Å, 1 Na at 2.38 Å
O ×8 at 0.4464 0.8572 0.0161; neighbours 1 C at 1.24 Å, 3 Na at 2.38–2.48 Å
Volume 217.3 Å³ per formula unit, formation energy -2304 kJ/mol

Na2CoH8C2O10
Space group C2/c (No. 15), 92 atoms in the conventional cell
Cell: a = 8.559 Å, b = 7.054 Å, c = 14.217 Å, β = 98.01 °
Na ×8 at 0.9198 0.3255 0.0613; neighbours 6 O at 2.32–2.39 Å
Co ×4 at 0.0000 0.0447 0.2500; neighbours 6 O at 2.06–2.28 Å
H ×8 at 0.1295 0.6619 0.1315; neighbours 1 O at 0.97 Å
H ×8 at 0.9523 0.6952 0.1267; neighbours 1 O at 0.97 Å
H ×8 at 0.6888 0.5551 0.9380; neighbours 1 O at 0.97 Å
H ×8 at 0.6605 0.5485 0.0445; neighbours 1 O at 0.97 Å
C ×8 at 0.7783 0.2597 0.2867; neighbours 3 O at 1.27–1.30 Å
O ×8 at 0.8744 0.1649 0.3480; neighbours 1 C at 1.30 Å, 1 Co at 2.06 Å, 1 Na at 2.33 Å
O ×8 at 0.1957 0.2554 0.2992; neighbours 1 C at 1.27 Å, 1 Co at 2.28 Å, 1 Na at 2.39 Å
O ×8 at 0.6618 0.3491 0.3143; neighbours 1 C at 1.29 Å, 1 Co at 2.07 Å
O ×8 at 0.0285 0.6224 0.0968; neighbours 2 H at 0.97 Å, 2 Na at 2.32–2.38 Å
O ×8 at 0.3118 0.5282 0.0077; neighbours 2 H at 0.97 Å, 2 Na at 2.33–2.37 Å
Volume 212.5 Å³ per formula unit, formation energy -3179 kJ/mol

NaCoH2C3O7
Space group P2_1/c (No. 14), 56 atoms in the conventional cell
Cell: a = 5.849 Å, b = 15.623 Å, c = 6.888 Å, β = 100.05 °
Na ×4 at 0.9691 0.3168 0.8075; neighbours 7 O at 2.29–2.77 Å
Co ×4 at 0.7736 0.1004 0.7110; neighbours 6 O at 2.05–2.17 Å
H ×4 at 0.6649 0.4725 0.8581; neighbours 1 O at 0.98 Å
H ×4 at 0.5433 0.3812 0.8490; neighbours 1 O at 0.98 Å
C ×4 at 0.9916 0.9628 0.9259; neighbours 2 O at 1.25 Å, 1 C at 1.54 Å
C ×4 at 0.7001 0.6490 0.7896; neighbours 2 O at 1.25 Å, 1 C at 1.55 Å
C ×4 at 0.5523 0.7316 0.7555; neighbours 2 O at 1.24–1.26 Å, 1 C at 1.55 Å
O ×4 at 0.9076 0.3948 0.5134; neighbours 1 C at 1.25 Å, 1 Co at 2.10 Å, 1 Na at 2.34 Å
O ×4 at 0.9155 0.6592 0.8311; neighbours 1 C at 1.25 Å, 1 Co at 2.10 Å, 2 Na at 2.49–2.77 Å
O ×4 at 0.8794 0.9755 0.7558; neighbours 1 C at 1.25 Å, 1 Co at 2.05 Å, 1 Na at 2.69 Å
O ×4 at 0.6588 0.2234 0.7307; neighbours 1 C at 1.26 Å, 1 Co at 2.05 Å, 1 Na at 2.32 Å
O ×4 at 0.6482 0.7986 0.7157; neighbours 1 C at 1.24 Å, 1 Na at 2.29 Å
O ×4 at 0.6834 0.4136 0.9062; neighbours 2 H at 0.98 Å, 1 Co at 2.09 Å, 1 Na at 2.44 Å
O ×4 at 0.5893 0.5798 0.7735; neighbours 1 C at 1.26 Å, 1 Co at 2.17 Å
Volume 154.9 Å³ per formula unit, formation energy -1885 kJ/mol

NaCoH10CPO10
Space group P2_1/c (No. 14), 96 atoms in the conventional cell
Cell: a = 8.213 Å, b = 11.749 Å, c = 9.735 Å, β = 106.35 °
Na ×4 at 0.4951 0.3683 0.4564; neighbours 6 O at 2.31–2.55 Å
Co ×4 at 0.0834 0.3539 0.1952; neighbours 6 O at 2.03–2.15 Å
P ×4 at 0.9931 0.6127 0.1550; neighbours 3 O at 1.52 Å, 1 C at 1.86 Å
H ×4 at 0.1325 0.3157 0.4696; neighbours 1 O at 0.98 Å
H ×4 at 0.1687 0.4507 0.4690; neighbours 1 O at 0.98 Å
H ×4 at 0.3293 0.2026 0.2654; neighbours 1 O at 0.98 Å
H ×4 at 0.4012 0.2877 0.1704; neighbours 1 O at 0.98 Å
H ×4 at 0.8632 0.3582 0.5505; neighbours 1 O at 0.98 Å
H ×4 at 0.8224 0.3836 0.3863; neighbours 1 O at 0.97 Å
H ×4 at 0.4686 0.4631 0.7360; neighbours 1 O at 0.97 Å
H ×4 at 0.6572 0.4579 0.7344; neighbours 1 O at 0.98 Å
H ×4 at 0.4703 0.1342 0.4947; neighbours 1 O at 0.97 Å
H ×4 at 0.6413 0.1578 0.6104; neighbours 1 O at 0.98 Å
C ×4 at 0.8115 0.5213 0.1625; neighbours 2 O at 1.26 Å, 1 P at 1.86 Å
O ×4 at 0.1362 0.5276 0.1717; neighbours 1 P at 1.52 Å, 1 Co at 2.11 Å
O ×4 at 0.0135 0.6928 0.2816; neighbours 1 P at 1.52 Å, 1 Co at 2.09 Å
O ×4 at 0.9471 0.6789 0.0154; neighbours 1 P at 1.52 Å, 1 Co at 2.03 Å
O ×4 at 0.8397 0.4157 0.1841; neighbours 1 C at 1.27 Å, 1 Co at 2.10 Å
O ×4 at 0.6705 0.5663 0.1553; neighbours 1 C at 1.26 Å
O ×4 at 0.1767 0.3778 0.4232; neighbours 2 H at 0.98 Å, 1 Co at 2.15 Å, 1 Na at 2.55 Å
O ×4 at 0.3336 0.2824 0.2388; neighbours 2 H at 0.98 Å, 1 Co at 2.15 Å, 1 Na at 2.38 Å
O ×4 at 0.7904 0.4028 0.4717; neighbours 2 H at 0.97 Å, 1 Na at 2.42 Å
O ×4 at 0.5405 0.4618 0.6722; neighbours 2 H at 0.97 Å, 2 Na at 2.31–2.33 Å
O ×4 at 0.5307 0.1908 0.5632; neighbours 2 H at 0.97 Å, 1 Na at 2.31 Å
Volume 225.4 Å³ per formula unit, formation energy -3261 kJ/mol

CoH8C2O8
Space group P-1 (No. 2), 57 atoms in the conventional cell
Cell: a = 6.085 Å, b = 8.709 Å, c = 11.066 Å, α = 69.64 °, β = 82.55 °, γ = 72.58 °
Co ×2 at 0.5144 0.8557 0.3161; neighbours 6 O at 2.06–2.10 Å
Co ×1 at 0.5000 0.5000 0.0000; neighbours 6 O at 2.02–2.12 Å
H ×2 at 0.7182 0.0617 0.1329; neighbours 1 O at 0.97 Å
H ×2 at 0.8125 0.0335 0.2650; neighbours 1 O at 0.98 Å
H ×2 at 0.1985 0.7697 0.4972; neighbours 1 O at 0.97 Å
H ×2 at 0.2005 0.6727 0.3975; neighbours 1 O at 0.98 Å
H ×2 at 0.1648 0.3583 0.0973; neighbours 1 O at 0.98 Å
H ×2 at 0.1991 0.4486 0.1963; neighbours 1 O at 0.97 Å
H ×2 at 0.9733 0.8527 0.6547; neighbours 1 O at 0.97 Å
H ×2 at 0.1980 0.7174 0.7157; neighbours 1 O at 0.98 Å
H ×2 at 0.9685 0.2418 0.0014; neighbours 1 O at 0.96 Å
H ×2 at 0.1842 0.0985 0.0667; neighbours 1 O at 0.97 Å
H ×2 at 0.9781 0.5416 0.3372; neighbours 1 O at 0.97 Å
H ×2 at 0.1927 0.4016 0.4089; neighbours 1 O at 0.98 Å
C ×2 at 0.4380 0.7642 0.1074; neighbours 2 O at 1.25 Å, 1 C at 1.54 Å
C ×2 at 0.6095 0.6064 0.1943; neighbours 2 O at 1.25 Å, 1 C at 1.54 Å
C ×2 at 0.4045 0.0783 0.4635; neighbours 2 O at 1.25 Å, 1 C at 1.55 Å
O ×2 at 0.3798 0.8943 0.1403; neighbours 1 C at 1.25 Å, 1 Co at 2.09 Å
O ×2 at 0.6810 0.6237 0.2888; neighbours 1 C at 1.25 Å, 1 Co at 2.08 Å
O ×2 at 0.3692 0.7494 0.0106; neighbours 1 C at 1.26 Å, 1 Co at 2.12 Å
O ×2 at 0.6623 0.4734 0.1649; neighbours 1 C at 1.25 Å, 1 Co at 2.10 Å
O ×2 at 0.3395 0.0779 0.3610; neighbours 1 C at 1.25 Å, 1 Co at 2.10 Å
O ×2 at 0.6710 0.8058 0.4870; neighbours 1 C at 1.25 Å, 1 Co at 2.08 Å
O ×2 at 0.7641 0.9758 0.2162; neighbours 2 H at 0.97 Å, 1 Co at 2.08 Å
O ×2 at 0.2409 0.7662 0.4101; neighbours 2 H at 0.97 Å, 1 Co at 2.06 Å
O ×2 at 0.2210 0.4471 0.1082; neighbours 2 H at 0.97 Å, 1 Co at 2.02 Å
O ×2 at 0.1408 0.8261 0.6478; neighbours 2 H at 0.97 Å
O ×2 at 0.1186 0.2210 0.0329; neighbours 2 H at 0.96 Å
O ×2 at 0.1445 0.5137 0.3436; neighbours 2 H at 0.97 Å
Volume 174.8 Å³ per formula unit, formation energy -2190 kJ/mol

Co2H2CO5
Space group P2_1/c (No. 14), 40 atoms in the conventional cell
Cell: a = 3.110 Å, b = 12.102 Å, c = 9.273 Å, β = 90.35 °
Co ×4 at 0.3699 0.7882 0.5038; neighbours 6 O at 1.99–2.25 Å
Co ×4 at 0.8714 0.8999 0.2354; neighbours 6 O at 2.06–2.19 Å
H ×4 at 0.6687 0.0019 0.5881; neighbours 1 O at 0.97 Å
H ×4 at 0.6737 0.0924 0.9848; neighbours 1 O at 0.97 Å
C ×4 at 0.9477 0.6484 0.2736; neighbours 3 O at 1.25–1.31 Å
O ×4 at 0.8690 0.6481 0.1358; neighbours 1 C at 1.30 Å, 2 Co at 2.12 Å
O ×4 at 0.8829 0.7400 0.3451; neighbours 1 C at 1.31 Å, 3 Co at 2.18–2.25 Å
O ×4 at 0.0967 0.5648 0.3363; neighbours 1 C at 1.25 Å, 1 Co at 2.11 Å
O ×4 at 0.3714 0.8593 0.0979; neighbours 1 H at 0.97 Å, 3 Co at 1.99–2.08 Å
O ×4 at 0.3760 0.9229 0.3799; neighbours 1 H at 0.97 Å, 3 Co at 1.99–2.08 Å
Volume 87.3 Å³ per formula unit, formation energy -1313 kJ/mol

CoHCO3
Space group P-1 (No. 2), 36 atoms in the conventional cell
Cell: a = 5.167 Å, b = 9.110 Å, c = 9.921 Å, α = 72.13 °, β = 76.70 °, γ = 85.12 °
Co ×2 at 0.1252 0.0331 0.8267; neighbours 5 O at 1.81–2.08 Å
Co ×2 at 0.7657 0.0136 0.6844; neighbours 5 O at 1.79–2.00 Å
Co ×2 at 0.3705 0.8558 0.0645; neighbours 5 O at 1.98–2.12 Å
H ×2 at 0.6191 0.3707 0.6385; neighbours 1 C at 1.09 Å
H ×2 at 0.0809 0.7051 0.6978; neighbours 1 C at 1.09 Å
H ×2 at 0.0673 0.2413 0.9686; neighbours 1 O at 0.97 Å
C ×2 at 0.8999 0.4198 0.2573; neighbours 1 H at 1.09 Å, 2 O at 1.19–1.41 Å
C ×2 at 0.5292 0.5920 0.2807; neighbours 1 H at 1.09 Å, 2 O at 1.22–1.33 Å
C ×2 at 0.5320 0.9137 0.5162; neighbours 2 O at 1.25 Å, 1 C at 1.53 Å
O ×2 at 0.5574 0.6515 0.1505; neighbours 1 C at 1.22 Å, 1 Co at 2.06 Å
O ×2 at 0.3262 0.5270 0.6592; neighbours 2 C at 1.33–1.41 Å
O ×2 at 0.1146 0.8339 0.2588; neighbours 3 Co at 1.82–2.03 Å
O ×2 at 0.0432 0.5032 0.1571; neighbours 1 C at 1.19 Å
O ×2 at 0.4741 0.9868 0.8616; neighbours 4 Co at 1.90–2.08 Å
O ×2 at 0.0859 0.9287 0.7042; neighbours 2 Co at 1.79–1.81 Å
O ×2 at 0.9886 0.8615 0.0185; neighbours 1 H at 0.97 Å, 3 Co at 2.00–2.12 Å
O ×2 at 0.5582 0.1568 0.5539; neighbours 1 C at 1.26 Å, 1 Co at 1.97 Å
O ×2 at 0.6692 0.8556 0.6090; neighbours 1 C at 1.25 Å, 1 Co at 1.96 Å
Volume 72.1 Å³ per formula unit, formation energy -532 kJ/mol

CoH8C2O10
Space group P2_1/c (No. 14), 42 atoms in the conventional cell
Cell: a = 5.951 Å, b = 5.841 Å, c = 11.534 Å, β = 110.27 °
Co ×2 at 0.5000 0.0000 0.5000; neighbours 6 O at 1.83–1.89 Å
H ×4 at 0.1832 0.7138 0.4496; neighbours 1 O at 1.00 Å
H ×4 at 0.6869 0.6829 0.4517; neighbours 1 O at 1.01 Å
H ×4 at 0.0703 0.9390 0.3792; neighbours 1 O at 0.99 Å
H ×4 at 0.6477 0.8640 0.3393; neighbours 1 O at 1.00 Å
C ×4 at 0.2488 0.3717 0.3467; neighbours 3 O at 1.25–1.34 Å
O ×4 at 0.1858 0.8845 0.4587; neighbours 2 H at 0.99 Å, 1 Co at 1.89 Å
O ×4 at 0.1759 0.4437 0.4307; neighbours 1 C at 1.26 Å
O ×4 at 0.5670 0.7904 0.3928; neighbours 2 H at 1.00 Å, 1 Co at 1.88 Å
O ×4 at 0.4131 0.2038 0.3720; neighbours 1 C at 1.34 Å, 1 Co at 1.83 Å
O ×4 at 0.8128 0.9488 0.2608; neighbours 1 C at 1.25 Å
Volume 188.0 Å³ per formula unit, formation energy -2267 kJ/mol